Crystal structures (calculated, machine-learned potential, ±3 kJ/mol per atom)

Li4VTe3O12
Space group P1 (No. 1), 20 atoms in the conventional cell
Cell: a = 4.963 Å, b = 5.103 Å, c = 8.729 Å, α = 88.21 °, β = 88.88 °, γ = 86.01 °
Li ×1 at 0.9959 0.9997 0.3089; neighbours 4 O at 1.94–2.14 Å
Li ×1 at 0.4669 0.0212 0.1181; neighbours 3 O at 1.90–1.97 Å
Li ×1 at 0.0034 0.5156 0.6995; neighbours 5 O at 1.96–2.30 Å
Li ×1 at 0.4590 0.5700 0.8737; neighbours 4 O at 1.86–2.15 Å
V ×1 at 0.9952 0.0066 0.8919; neighbours 6 O at 1.80–2.03 Å
Te ×1 at 0.4992 0.0027 0.5984; neighbours 6 O at 1.88–1.95 Å
Te ×1 at 0.9959 0.4842 0.0766; neighbours 6 O at 1.86–1.99 Å
Te ×1 at 0.5021 0.5114 0.3990; neighbours 5 O at 2.01–2.21 Å
O ×1 at 0.7565 0.1066 0.7453; neighbours 1 V at 1.80 Å, 1 Te at 1.94 Å
O ×1 at 0.7260 0.1688 0.4449; neighbours 2 Te at 1.95–2.04 Å, 1 Li at 1.95 Å
O ×1 at 0.7852 0.1824 0.0550; neighbours 1 Li at 1.90 Å, 1 Te at 1.94 Å, 1 V at 1.95 Å
O ×1 at 0.3065 0.3392 0.5871; neighbours 2 Te at 1.91–2.09 Å, 1 Li at 1.96 Å
O ×1 at 0.1997 0.2985 0.9083; neighbours 1 V at 1.87 Å, 2 Li at 1.97–2.30 Å, 1 Te at 1.99 Å
O ×1 at 0.2119 0.2835 0.2140; neighbours 1 Te at 1.86 Å, 2 Li at 1.97–2.01 Å
O ×1 at 0.7969 0.6686 0.2330; neighbours 2 Te at 1.90–2.21 Å, 1 Li at 2.14 Å
O ×1 at 0.8044 0.6683 0.9114; neighbours 2 Li at 1.86–2.22 Å, 1 Te at 1.93 Å, 1 V at 2.03 Å
O ×1 at 0.7123 0.6734 0.5617; neighbours 2 Te at 1.95–2.01 Å, 1 Li at 2.01 Å
O ×1 at 0.2165 0.7785 0.0433; neighbours 1 Te at 1.93 Å, 2 Li at 1.95–2.15 Å, 1 V at 2.02 Å
O ×1 at 0.2892 0.8733 0.4412; neighbours 2 Te at 1.90–2.10 Å, 1 Li at 1.94 Å
O ×1 at 0.2772 0.8474 0.7478; neighbours 1 Te at 1.88 Å, 2 Li at 1.95–2.30 Å, 1 V at 2.01 Å
Volume 220.4 Å³ per formula unit, formation energy -3335 kJ/mol

LiVTe3O12
Space group P2 (No. 3), 17 atoms in the conventional cell
Cell: a = 4.745 Å, b = 8.287 Å, c = 5.069 Å, β = 91.68 °
Li ×1 at 0.0000 0.7089 0.0000; neighbours 6 O at 1.97–2.28 Å
V ×1 at 0.0000 0.9099 0.5000; neighbours 6 O at 1.85–1.90 Å
Te ×1 at 0.5000 0.5934 0.5000; neighbours 6 O at 1.87–1.97 Å
Te ×1 at 0.0000 0.0811 0.0000; neighbours 6 O at 1.90–1.93 Å
Te ×1 at 0.5000 0.3957 0.0000; neighbours 6 O at 1.89–1.97 Å
O ×2 at 0.2476 0.7455 0.6264; neighbours 1 Te at 1.87 Å, 1 V at 1.90 Å, 1 Li at 2.28 Å
O ×2 at 0.2868 0.4228 0.6785; neighbours 2 Te at 1.91–1.97 Å
O ×2 at 0.2041 0.0645 0.6852; neighbours 1 V at 1.85 Å, 1 Te at 1.90 Å
O ×2 at 0.7187 0.5656 0.8268; neighbours 2 Te at 1.94–1.97 Å, 1 Li at 1.97 Å
O ×2 at 0.7938 0.9138 0.8118; neighbours 1 V at 1.88 Å, 1 Te at 1.93 Å, 1 Li at 2.17 Å
O ×2 at 0.7480 0.2419 0.8584; neighbours 2 Te at 1.89–1.92 Å
Volume 199.2 Å³ per formula unit, formation energy -2223 kJ/mol